Crystal structure (computed, ±5 kJ/mol per atom)

### H3PO4
Space group P2_1/c (No. 14), 32 atoms in the conventional cell
Cell: a = 6.227 Å, b = 4.850 Å, c = 10.386 Å, β = 96.11 °
P ×4 at 0.6918 0.2484 0.6327; neighbours 4 O at 1.49–1.57 Å
H ×4 at 0.7003 0.9562 0.4718; neighbours 1 O at 0.99 Å
H ×4 at 0.6879 0.9672 0.7994; neighbours 1 O at 1.00 Å
H ×4 at 0.9474 0.5553 0.6754; neighbours 1 O at 0.98 Å
O ×4 at 0.7787 0.1158 0.5134; neighbours 1 H at 0.99 Å, 1 P at 1.54 Å
O ×4 at 0.4520 0.2637 0.6237; neighbours 1 P at 1.49 Å
O ×4 at 0.7897 0.0897 0.7569; neighbours 1 H at 1.00 Å, 1 P at 1.57 Å
O ×4 at 0.7942 0.5392 0.6426; neighbours 1 H at 0.98 Å, 1 P at 1.55 Å
Volume 78.0 Å³ per formula unit, formation energy -1310 kJ/mol